# Crystal structures (calculated, from a machine-learned potential, ±1.2 kcal/mol per atom)

CoH6C2O6
Space group P2_1/c (No. 14), 60 atoms in the conventional cell
Cell: a = 8.631 Å, b = 7.031 Å, c = 9.288 Å, β = 97.61 °
Co ×2 at 0.0000 0.5000 0.0000; neighbours 6 O at 2.06–2.12 Å
Co ×2 at 0.5000 0.0000 0.0000; neighbours 6 O at 2.05–2.15 Å
H ×4 at 0.3266 0.4703 0.8835; neighbours 1 C at 1.10 Å
H ×4 at 0.0796 0.7222 0.2673; neighbours 1 C at 1.09 Å
H ×4 at 0.2124 0.1098 0.0165; neighbours 1 O at 0.98 Å
H ×4 at 0.2360 0.8927 0.0523; neighbours 1 O at 0.98 Å
H ×4 at 0.6994 0.9009 0.2348; neighbours 1 O at 0.97 Å
H ×4 at 0.5332 0.8436 0.2733; neighbours 1 O at 0.98 Å
C ×4 at 0.6750 0.3882 0.0672; neighbours 1 H at 1.10 Å, 2 O at 1.26 Å
C ×4 at 0.9682 0.7848 0.2206; neighbours 1 H at 1.09 Å, 2 O at 1.25 Å
O ×4 at 0.4367 0.7216 0.9178; neighbours 1 C at 1.26 Å, 1 Co at 2.15 Å
O ×4 at 0.7890 0.3462 0.0008; neighbours 1 C at 1.26 Å, 1 Co at 2.12 Å
O ×4 at 0.9114 0.7340 0.0945; neighbours 1 C at 1.26 Å, 1 Co at 2.06 Å
O ×4 at 0.9036 0.9021 0.2952; neighbours 1 C at 1.25 Å, 1 Co at 2.09 Å
O ×4 at 0.2802 0.0194 0.0748; neighbours 2 H at 0.98 Å, 1 Co at 2.11 Å
O ×4 at 0.5909 0.8802 0.1937; neighbours 2 H at 0.97 Å, 1 Co at 2.05 Å
Volume 139.7 Å³ per formula unit, formation energy -381 kcal/mol

---

CoHCO4
Space group P6_3/m (No. 176), 42 atoms in the conventional cell
Cell: a = 9.601 Å, c = 5.827 Å
Co ×6 at 0.5000 0.5000 0.0000; neighbours 6 O at 1.88–1.94 Å
H ×6 at 0.6507 0.4471 0.2500; neighbours 1 O at 0.98 Å
C ×6 at 0.7745 0.5712 0.7500; neighbours 3 O at 1.26–1.32 Å
O ×12 at 0.7197 0.5789 0.9429; neighbours 1 C at 1.26 Å, 1 Co at 1.88 Å
O ×6 at 0.9030 0.5546 0.7500; neighbours 1 C at 1.32 Å, 2 Co at 1.94 Å
O ×6 at 0.5328 0.3942 0.2500; neighbours 1 H at 0.98 Å, 2 Co at 1.89 Å
Volume 77.5 Å³ per formula unit, formation energy -203 kcal/mol